## Crystal structures (computed, ±0.07 eV per atom)

Pr2Co3Ge5
Space group Ibam (No. 72), 40 atoms in the conventional cell
Cell: a = 9.801 Å, b = 11.771 Å, c = 5.815 Å
Pr ×8 at 0.7656 0.6345 0.0000; neighbours 10 Ge at 2.92–3.24 Å, 7 Co at 3.10–3.44 Å, 4 Pr at 3.99–4.30 Å
Co ×8 at 0.1072 0.3622 0.5000; neighbours 5 Ge at 2.33–2.42 Å, 5 Pr at 3.10–3.44 Å
Co ×4 at 0.5000 0.5000 0.2500; neighbours 6 Ge at 2.43–2.70 Å, 2 Co at 2.91 Å, 4 Pr at 3.38 Å
Ge ×8 at 0.0000 0.2295 0.7500; neighbours 3 Co at 2.38–2.70 Å, 2 Ge at 2.64 Å, 4 Pr at 3.16–3.18 Å
Ge ×8 at 0.3401 0.4026 0.5000; neighbours 3 Co at 2.33–2.43 Å, 2 Ge at 2.64 Å, 4 Pr at 2.92–3.24 Å
Ge ×4 at 0.0000 0.5000 0.2500; neighbours 4 Co at 2.42 Å, 4 Pr at 3.15 Å
Volume 167.7 Å³ per formula unit, formation energy −6.67 eV per formula unit

Li3Ti4O8
Space group Pm (No. 6), 15 atoms in the conventional cell
Cell: a = 5.072 Å, b = 2.893 Å, c = 9.720 Å, β = 91.26 °
Li ×1 at 0.5800 0.0000 0.9056; neighbours 6 O at 1.98–2.34 Å
Li ×1 at 0.4249 0.5000 0.0965; neighbours 6 O at 2.00–2.24 Å
Li ×1 at 0.0612 0.5000 0.5514; neighbours 4 O at 1.82–2.45 Å
Ti ×1 at 0.9353 0.0000 0.1431; neighbours 6 O at 1.91–2.12 Å, 2 Ti at 2.89 Å
Ti ×1 at 0.5562 0.0000 0.6339; neighbours 6 O at 1.96–2.05 Å, 2 Ti at 2.89 Å
Ti ×1 at 0.4486 0.5000 0.3644; neighbours 6 O at 1.95–2.08 Å, 2 Ti at 2.89 Å
Ti ×1 at 0.0659 0.5000 0.8637; neighbours 6 O at 1.95–2.07 Å, 2 Ti at 2.89 Å
O ×1 at 0.8645 0.0000 0.7591; neighbours 3 Ti at 1.96–2.03 Å, 1 Li at 2.05 Å
O ×1 at 0.7779 0.5000 0.0084; neighbours 3 Li at 2.00 Å, 3 Ti at 2.05–2.10 Å
O ×1 at 0.7076 0.5000 0.5151; neighbours 1 Li at 1.82 Å, 3 Ti at 1.95–2.01 Å
O ×1 at 0.6157 0.0000 0.2442; neighbours 3 Ti at 1.91–2.05 Å, 2 Li at 2.24 Å
O ×1 at 0.3740 0.5000 0.7472; neighbours 3 Ti at 1.95–2.05 Å, 3 Li at 2.34–2.45 Å
O ×1 at 0.2782 0.0000 0.4887; neighbours 2 Li at 1.93 Å, 3 Ti at 1.97–2.08 Å
O ×1 at 0.2296 0.0000 0.9913; neighbours 3 Li at 1.98–2.02 Å, 3 Ti at 2.07–2.12 Å
O ×1 at 0.1407 0.5000 0.2363; neighbours 3 Ti at 1.98 Å, 1 Li at 2.00 Å
Volume 142.6 Å³ per formula unit, formation energy −43.92 eV per formula unit

ErMnGe
Space group Pnma (No. 62), 12 atoms in the conventional cell
Cell: a = 6.995 Å, b = 4.057 Å, c = 8.112 Å
Er ×4 at 0.5311 0.7500 0.8236; neighbours 5 Ge at 2.93–2.96 Å, 6 Mn at 3.17–3.35 Å, 6 Er at 3.53–4.06 Å
Mn ×4 at 0.3648 0.2500 0.5561; neighbours 4 Ge at 2.61–2.72 Å, 2 Mn at 2.92 Å, 6 Er at 3.17–3.35 Å
Ge ×4 at 0.2650 0.7500 0.3727; neighbours 4 Mn at 2.61–2.72 Å, 5 Er at 2.93–2.96 Å
Volume 57.6 Å³ per formula unit, formation energy −2.06 eV per formula unit

LiPbPO4
Space group Pna2_1 (No. 33), 56 atoms in the conventional cell
Cell: a = 7.974 Å, b = 18.516 Å, c = 4.914 Å
Li ×4 at 0.8229 0.8480 0.6933; neighbours 4 O at 1.91–1.96 Å
Li ×4 at 0.9901 0.4434 0.1972; neighbours 4 O at 1.90–1.94 Å
P ×4 at 0.7336 0.9288 0.1940; neighbours 4 O at 1.53–1.56 Å
P ×4 at 0.2096 0.8205 0.6915; neighbours 4 O at 1.52–1.55 Å
Pb ×4 at 0.0340 0.7266 0.2273; neighbours 6 O at 2.32–3.04 Å
Pb ×4 at 0.1725 0.9456 0.2513; neighbours 7 O at 2.36–2.94 Å
O ×4 at 0.7528 0.8518 0.0762; neighbours 1 P at 1.55 Å, 1 Li at 1.96 Å, 1 Pb at 2.39 Å
O ×4 at 0.8945 0.9730 0.1206; neighbours 1 P at 1.56 Å, 2 Pb at 2.36–2.42 Å
O ×4 at 0.7273 0.7570 0.5761; neighbours 1 P at 1.55 Å, 1 Li at 1.94 Å, 2 Pb at 2.32–3.04 Å
O ×4 at 0.5529 0.6459 0.5553; neighbours 1 P at 1.55 Å, 1 Li at 1.96 Å, 2 Pb at 2.45–2.86 Å
O ×4 at 0.6866 0.6834 0.0022; neighbours 1 P at 1.54 Å, 2 Pb at 2.34–2.69 Å
O ×4 at 0.8630 0.6345 0.6190; neighbours 1 P at 1.52 Å, 1 Li at 1.90 Å, 2 Pb at 2.79–2.91 Å
O ×4 at 0.2150 0.5748 0.5028; neighbours 1 P at 1.53 Å, 2 Li at 1.91 Å, 1 Pb at 2.83 Å
O ×4 at 0.0852 0.5328 0.0610; neighbours 1 P at 1.53 Å, 2 Li at 1.94 Å, 1 Pb at 2.94 Å
Volume 90.7 Å³ per formula unit, formation energy −16.15 eV per formula unit

U2Tc3Si5
Space group P4/mnc (No. 128), 40 atoms in the conventional cell
Cell: a = 10.841 Å, c = 5.508 Å
U ×8 at 0.2367 0.0743 0.5000; neighbours 9 Si at 2.85–3.17 Å, 7 Tc at 3.10–3.64 Å, 4 U at 3.80–4.00 Å
Si ×4 at 0.5000 0.5000 0.7641; neighbours 4 Tc at 2.52 Å, 1 Si at 2.60 Å, 4 U at 2.99 Å
Si ×8 at 0.6736 0.1736 0.7500; neighbours 3 Tc at 2.47–2.66 Å, 2 Si at 2.55 Å, 4 U at 3.14–3.17 Å
Si ×8 at 0.4757 0.1840 0.5000; neighbours 4 Tc at 2.44–2.47 Å, 2 Si at 2.55 Å, 3 U at 2.85–2.94 Å
Tc ×8 at 0.1433 0.8759 0.0000; neighbours 6 Si at 2.45–2.52 Å, 2 Tc at 2.91 Å, 5 U at 3.10–3.64 Å
Tc ×4 at 0.5000 0.0000 0.7500; neighbours 6 Si at 2.44–2.66 Å, 2 Tc at 2.75 Å, 4 U at 3.27 Å
Volume 161.8 Å³ per formula unit, formation energy −5.98 eV per formula unit

FeRhO3
Space group R3 (No. 146), 15 atoms in the conventional cell
Cell: a = 4.838 Å, c = 7.754 Å
Fe ×3 at 0.3333 0.6667 0.5627; neighbours 6 O at 2.03–2.13 Å
Rh ×3 at 0.3333 0.6667 0.1835; neighbours 6 O at 2.02–2.03 Å
O ×9 at 0.3719 0.3482 0.0290; neighbours 2 Rh at 2.02–2.03 Å, 2 Fe at 2.03–2.13 Å
Volume 52.4 Å³ per formula unit, formation energy −4.32 eV per formula unit

---

## Crystal structures (±3 kJ/mol per atom)

### Rb5AgTi6Se27
Space group P31c (No. 159), 78 atoms in the conventional cell
Cell: a = 13.197 Å, c = 13.852 Å
Rb ×6; neighbours 13 Se at 3.28–4.34 Å
Rb ×2; neighbours 12 Se at 3.47–4.10 Å
Rb ×2; neighbours 12 Se at 3.60–3.88 Å
Ti ×6; neighbours 7 Se at 2.51–2.78 Å
Ti ×6; neighbours 7 Se at 2.51–2.74 Å
Ag ×2; neighbours 6 Se at 2.78–2.81 Å
Se ×6; neighbours 1 Se at 2.36 Å, 2 Ti at 2.52–2.78 Å, 3 Rb at 3.79–4.34 Å
Se ×6; neighbours 1 Se at 2.36 Å, 1 Ti at 2.60 Å, 3 Rb at 3.88–4.10 Å
Se ×6; neighbours 1 Se at 2.36 Å, 1 Ti at 2.54 Å, 2 Rb at 3.47–3.49 Å
Se ×6; neighbours 1 Se at 2.36 Å, 2 Ti at 2.62–2.65 Å, 4 Rb at 3.75–4.30 Å
Se ×6; neighbours 1 Se at 2.36 Å, 1 Ti at 2.56 Å, 1 Ag at 2.78 Å, 1 Rb at 3.60 Å
Se ×6; neighbours 1 Se at 2.34 Å, 1 Ti at 2.51 Å, 1 Ag at 2.81 Å, 1 Rb at 3.41 Å
Se ×6; neighbours 2 Ti at 2.51 Å, 4 Rb at 3.33–3.60 Å
Se ×6; neighbours 1 Se at 2.36 Å, 2 Ti at 2.52–2.59 Å, 1 Rb at 3.28 Å
Se ×6; neighbours 1 Se at 2.34 Å, 2 Ti at 2.53–2.74 Å, 2 Rb at 3.68–3.95 Å
Volume 1044.7 Å³ per formula unit, formation energy −3503 kJ/mol
Same arrangement of atoms: Cs5AgTi6Se27

### Na6Zn4Sn4Si3S9O48
Space group P1 (No. 1), 222 atoms in the conventional cell
Cell: a = 8.646 Å, b = 14.944 Å, c = 22.137 Å, α = 90.12 °, β = 91.08 °, γ = 90.01 °
Na: neighbours 5 to 8 O at 2.25–3.03 Å
Zn: neighbours 5 to 6 O at 1.85–2.34 Å
Si: neighbours 4 O at 1.58–1.67 Å
Sn: neighbours 6 O at 1.88–2.20 Å
S: neighbours 4 O at 1.43–1.53 Å
O: neighbours 0 to 1 S at 1.43–1.53 Å, 0 to 1 Zn at 1.85–2.34 Å, 0 to 2 Na at 2.25–3.03 Å, 0 to 1 Sn at 1.88–2.20 Å, 0 to 1 Si at 1.58–1.67 Å
Volume 953.2 Å³ per formula unit, formation energy −13815 kJ/mol

### TlSe
Space group I4/mcm (No. 140), 16 atoms in the conventional cell
Cell: a = 7.917 Å, c = 6.946 Å
Tl ×4; neighbours 8 Se at 3.38 Å
Tl ×4; neighbours 4 Se at 2.67 Å
Se ×8; neighbours 6 Tl at 2.67–3.38 Å
Volume 54.4 Å³ per formula unit, formation energy −62 kJ/mol
Same arrangement of atoms: TlS